## Crystal structures (calculated, ±0.05 eV/atom)

Ce2Ni2In
Space group P4/mbm (No. 127), 10 atoms in the conventional cell
Cell: a = 7.529 Å, c = 3.715 Å
Ce ×4 at 0.1751 0.6751 0.5000; neighbours 6 Ni at 2.84–2.94 Å, 4 In at 3.34 Å, 7 Ce at 3.72–3.93 Å
In ×2 at 0.0000 0.0000 0.0000; neighbours 4 Ni at 2.99 Å, 8 Ce at 3.34 Å
Ni ×4 at 0.3774 0.8774 0.0000; neighbours 1 Ni at 2.61 Å, 6 Ce at 2.84–2.94 Å, 2 In at 2.99 Å
Volume 105.3 Å³ per formula unit, formation energy -0.550 eV/atom
Same arrangement of atoms: Tb2Au2Sn, Tm2Pd2Cd, Ce2Rh2In, Tm2Cu2Cd

CePd2In4
Space group Pnma (No. 62), 28 atoms in the conventional cell
Cell: a = 18.288 Å, b = 4.576 Å, c = 7.017 Å
Ce ×4 at 0.8605 0.2500 0.0141; neighbours 11 In at 3.20–3.86 Å, 7 Pd at 3.35–3.87 Å, 2 Ce at 4.58 Å
In ×4 at 0.3076 0.7500 0.7735; neighbours 3 Pd at 2.68–2.72 Å, 4 In at 2.88–3.27 Å, 3 Ce at 3.20–3.42 Å
In ×4 at 0.5710 0.7500 0.9942; neighbours 4 Pd at 2.68–2.96 Å, 7 In at 3.04–3.46 Å, 2 Ce at 3.59–3.86 Å
In ×4 at 0.3155 0.7500 0.1830; neighbours 4 Pd at 2.72–2.79 Å, 5 In at 2.88–3.33 Å, 3 Ce at 3.23–3.50 Å
In ×4 at 0.9651 0.7500 0.8403; neighbours 3 Pd at 2.71–2.82 Å, 6 In at 2.99–3.45 Å, 3 Ce at 3.22–3.35 Å
Pd ×4 at 0.5380 0.2500 0.7418; neighbours 7 In at 2.71–2.96 Å, 3 Ce at 3.35–3.71 Å
Pd ×4 at 0.7172 0.7500 0.0266; neighbours 7 In at 2.68–2.79 Å, 4 Ce at 3.48–3.87 Å
Volume 146.8 Å³ per formula unit, formation energy -0.733 eV/atom

CePd3In2
Space group Pnma (No. 62), 24 atoms in the conventional cell
Cell: a = 10.124 Å, b = 4.592 Å, c = 9.807 Å
Ce ×4 at 0.2315 0.2500 0.9420; neighbours 10 Pd at 2.89–4.01 Å, 7 In at 3.24–3.55 Å, 2 Ce at 4.59 Å
In ×4 at 0.0163 0.2500 0.3830; neighbours 6 Pd at 2.68–3.01 Å, 4 In at 3.26–3.31 Å, 3 Ce at 3.36–3.48 Å
In ×4 at 0.3948 0.2500 0.6578; neighbours 7 Pd at 2.70–2.98 Å, 4 Ce at 3.24–3.55 Å, 2 In at 3.31 Å
Pd ×4 at 0.1183 0.2500 0.6443; neighbours 5 In at 2.68–2.98 Å, 2 Pd at 2.84 Å, 4 Ce at 3.14–4.01 Å
Pd ×4 at 0.2430 0.2500 0.2369; neighbours 4 In at 2.71–3.01 Å, 4 Pd at 2.80–3.01 Å, 3 Ce at 2.89–3.06 Å
Pd ×4 at 0.4740 0.2500 0.3945; neighbours 4 In at 2.70–2.76 Å, 4 Pd at 2.80–3.14 Å, 3 Ce at 3.06–3.13 Å
Volume 114.0 Å³ per formula unit, formation energy -0.859 eV/atom

Ce2Pd4In5
Space group P2_1/m (No. 11), 22 atoms in the conventional cell
Cell: a = 9.595 Å, b = 4.608 Å, c = 10.445 Å, β = 102.60 °
Ce ×2 at 0.3267 0.2500 0.2994; neighbours 6 Pd at 2.89–3.23 Å, 9 In at 3.39–3.57 Å, 3 Ce at 4.18–4.61 Å
Ce ×2 at 0.2236 0.2500 0.8891; neighbours 7 Pd at 3.21–4.04 Å, 10 In at 3.32–3.46 Å, 3 Ce at 4.18–4.61 Å
In ×2 at 0.0834 0.7500 0.3499; neighbours 6 Pd at 2.77–2.87 Å, 4 In at 2.94–3.31 Å, 3 Ce at 3.40–3.42 Å
In ×2 at 0.8359 0.2500 0.3487; neighbours 6 Pd at 2.71–2.87 Å, 5 In at 3.07–3.31 Å, 2 Ce at 3.34 Å
In ×2 at 0.4251 0.7500 0.0794; neighbours 3 Pd at 2.75–2.81 Å, 4 In at 2.95–3.34 Å, 5 Ce at 3.32–3.53 Å
In ×2 at 0.5920 0.7500 0.3605; neighbours 6 Pd at 2.74–2.93 Å, 3 In at 3.02–3.30 Å, 4 Ce at 3.39–3.47 Å
In ×2 at 0.8830 0.2500 0.9232; neighbours 3 Pd at 2.74–2.81 Å, 4 In at 2.94–3.37 Å, 5 Ce at 3.33–3.57 Å
Pd ×2 at 0.0179 0.2500 0.1831; neighbours 6 In at 2.71–2.87 Å, 4 Ce at 2.95–4.00 Å, 1 Pd at 3.26 Å
Pd ×2 at 0.1241 0.2500 0.5012; neighbours 7 In at 2.77–2.87 Å, 2 Ce at 3.16–3.96 Å, 5 Pd at 3.26–3.31 Å
Pd ×2 at 0.4254 0.7500 0.8157; neighbours 6 In at 2.71–2.93 Å, 4 Ce at 2.89–4.04 Å, 1 Pd at 3.28 Å
Pd ×2 at 0.3684 0.7500 0.4944; neighbours 5 In at 2.74–2.82 Å, 3 Ce at 3.04–3.23 Å, 5 Pd at 3.28–3.40 Å
Volume 225.4 Å³ per formula unit, formation energy -0.805 eV/atom